## Crystal structure (calculated, from a machine-learned potential, ±0.05 eV/atom)

### KH25C13N2O8
Space group Pc (No. 7), 98 atoms in the conventional cell
Cell: a = 8.130 Å, b = 13.770 Å, c = 7.811 Å, β = 98.81 °
K ×2 at 0.1852 0.7463 0.2506; neighbours 8 O at 2.75–2.88 Å
H ×2 at 0.2712 0.7610 0.6501; neighbours 1 C at 1.09 Å
H ×2 at 0.1921 0.0339 0.3219; neighbours 1 C at 1.10 Å
H ×2 at 0.2274 0.0682 0.1107; neighbours 1 C at 1.09 Å
H ×2 at 0.4403 0.9368 0.1195; neighbours 1 C at 1.10 Å
H ×2 at 0.4913 0.0295 0.2776; neighbours 1 C at 1.10 Å
H ×2 at 0.6666 0.9201 0.4670; neighbours 1 C at 1.10 Å
H ×2 at 0.6272 0.8351 0.2954; neighbours 1 C at 1.09 Å
H ×2 at 0.7156 0.7591 0.5815; neighbours 1 C at 1.09 Å
H ×2 at 0.5366 0.8069 0.6580; neighbours 1 C at 1.10 Å
H ×2 at 0.4603 0.6366 0.6960; neighbours 1 C at 1.10 Å
H ×2 at 0.6329 0.5965 0.5996; neighbours 1 C at 1.10 Å
H ×2 at 0.4439 0.5241 0.3559; neighbours 1 C at 1.10 Å
H ×2 at 0.4092 0.4741 0.5562; neighbours 1 C at 1.10 Å
H ×2 at 0.1272 0.4358 0.4639; neighbours 1 C at 1.09 Å
H ×2 at 0.1627 0.4687 0.2531; neighbours 1 C at 1.10 Å
H ×2 at 0.8641 0.4735 0.2991; neighbours 1 C at 1.10 Å
H ×2 at 0.9154 0.5691 0.4517; neighbours 1 C at 1.10 Å
H ×2 at 0.7306 0.6677 0.2733; neighbours 1 C at 1.09 Å
H ×2 at 0.6894 0.5828 0.1006; neighbours 1 C at 1.10 Å
H ×2 at 0.8332 0.6979 0.9169; neighbours 1 C at 1.10 Å
H ×2 at 0.6430 0.7403 0.9785; neighbours 1 C at 1.10 Å
H ×2 at 0.7274 0.9072 0.9573; neighbours 1 C at 1.10 Å
H ×2 at 0.9071 0.8613 0.8797; neighbours 1 C at 1.09 Å
H ×2 at 0.9481 0.0285 0.0097; neighbours 1 C at 1.10 Å
H ×2 at 0.9095 0.9804 0.2105; neighbours 1 C at 1.10 Å
C ×2 at 0.2312 0.0076 0.2019; neighbours 2 H at 1.09 Å, 1 O at 1.42 Å, 1 C at 1.50 Å
C ×2 at 0.4061 0.9690 0.2376; neighbours 2 H at 1.10 Å, 1 O at 1.42 Å, 1 C at 1.50 Å
C ×2 at 0.5825 0.8620 0.4119; neighbours 2 H at 1.09 Å, 1 O at 1.42 Å, 1 C at 1.50 Å
C ×2 at 0.5865 0.7818 0.5429; neighbours 2 H at 1.09 Å, 1 O at 1.42 Å, 1 C at 1.50 Å
C ×2 at 0.5025 0.6202 0.5723; neighbours 2 H at 1.10 Å, 1 O at 1.41 Å, 1 C at 1.51 Å
C ×2 at 0.3986 0.5406 0.4779; neighbours 2 H at 1.10 Å, 1 O at 1.41 Å, 1 C at 1.51 Å
C ×2 at 0.1237 0.4960 0.3724; neighbours 2 H at 1.09 Å, 1 O at 1.42 Å, 1 C at 1.50 Å
C ×2 at 0.9491 0.5346 0.3354; neighbours 2 H at 1.10 Å, 1 O at 1.42 Å, 1 C at 1.50 Å
C ×2 at 0.7742 0.6405 0.1565; neighbours 2 H at 1.09 Å, 1 O at 1.42 Å, 1 C at 1.50 Å
C ×2 at 0.7726 0.7210 0.0262; neighbours 2 H at 1.10 Å, 1 O at 1.42 Å, 1 C at 1.50 Å
C ×2 at 0.8561 0.8822 0.9963; neighbours 2 H at 1.09 Å, 1 O at 1.41 Å, 1 C at 1.50 Å
C ×2 at 0.9572 0.9629 0.0902; neighbours 2 H at 1.10 Å, 1 O at 1.41 Å, 1 C at 1.50 Å
C ×2 at 0.1738 0.7502 0.7292; neighbours 1 H at 1.09 Å, 2 N at 1.33 Å
N ×2 at 0.2052 0.7355 0.9000; neighbours 1 O at 1.27 Å, 1 C at 1.33 Å
N ×2 at 0.0115 0.7529 0.6616; neighbours 1 O at 1.27 Å, 1 C at 1.34 Å
O ×2 at 0.1248 0.9321 0.1279; neighbours 2 C at 1.41 Å, 1 K at 2.75 Å
O ×2 at 0.4177 0.8982 0.3704; neighbours 2 C at 1.42 Å, 1 K at 2.88 Å
O ×2 at 0.4887 0.7034 0.4651; neighbours 2 C at 1.41 Å, 1 K at 2.82 Å
O ×2 at 0.2313 0.5719 0.4443; neighbours 2 C at 1.41 Å, 1 K at 2.83 Å
O ×2 at 0.9378 0.6029 0.1987; neighbours 2 C at 1.42 Å, 1 K at 2.80 Å
O ×2 at 0.8588 0.8020 0.1094; neighbours 2 C at 1.41 Å, 1 K at 2.82 Å
O ×2 at 0.3585 0.7341 0.9661; neighbours 1 N at 1.27 Å, 1 K at 2.81 Å
O ×2 at 0.9819 0.7712 0.5011; neighbours 1 N at 1.27 Å, 1 K at 2.77 Å
Volume 432.0 Å³ per formula unit, formation energy -0.346 eV/atom

* * *

## Crystal structures (±0.05 eV per atom)

### KHCNS2
Space group Pbcn (No. 60), 48 atoms in the conventional cell
Cell: a = 12.738 Å, b = 6.550 Å, c = 10.795 Å
K ×8; neighbours 7 S at 3.15–3.44 Å, 1 N at 3.21 Å
H ×8; neighbours 1 N at 1.02 Å
C ×8; neighbours 1 N at 1.36 Å, 2 S at 1.68–1.72 Å
S ×8; neighbours 1 C at 1.72 Å, 4 K at 3.15–3.42 Å
S ×8; neighbours 1 C at 1.68 Å, 3 K at 3.19–3.44 Å
N ×8; neighbours 1 H at 1.02 Å, 1 C at 1.36 Å, 1 N at 1.38 Å, 1 K at 3.21 Å
Volume 112.6 Å³ per formula unit, formation energy -1.88 eV per formula unit

### KSn2H36C12N3Se6
Space group P-1 (No. 2), 120 atoms in the conventional cell
Cell: a = 9.426 Å, b = 9.830 Å, c = 15.791 Å, α = 94.84 °, β = 92.57 °, γ = 106.42 °
K ×2; neighbours 5 Se at 3.30–3.64 Å
Sn ×2; neighbours 4 Se at 2.47–2.60 Å
Sn ×2; neighbours 4 Se at 2.44–2.61 Å
H ×2; neighbours 1 C at 1.09 Å
H ×2; neighbours 1 C at 1.09 Å
H ×2; neighbours 1 C at 1.09 Å
H ×2; neighbours 1 C at 1.09 Å
H ×2; neighbours 1 C at 1.09 Å
H ×2; neighbours 1 C at 1.09 Å
H ×2; neighbours 1 C at 1.09 Å
H ×2; neighbours 1 C at 1.09 Å
H ×2; neighbours 1 C at 1.09 Å
H ×2; neighbours 1 C at 1.09 Å
H ×2; neighbours 1 C at 1.09 Å
H ×2; neighbours 1 C at 1.09 Å
H ×2; neighbours 1 C at 1.09 Å
H ×2; neighbours 1 C at 1.09 Å
H ×2; neighbours 1 C at 1.09 Å
H ×2; neighbours 1 C at 1.09 Å
H ×2; neighbours 1 C at 1.09 Å
H ×2; neighbours 1 C at 1.09 Å
H ×2; neighbours 1 C at 1.09 Å
H ×2; neighbours 1 C at 1.09 Å
H ×2; neighbours 1 C at 1.09 Å
H ×2; neighbours 1 C at 1.09 Å
H ×2; neighbours 1 C at 1.09 Å
H ×2; neighbours 1 C at 1.09 Å
H ×2; neighbours 1 C at 1.09 Å
H ×2; neighbours 1 C at 1.09 Å
H ×2; neighbours 1 C at 1.09 Å
H ×2; neighbours 1 C at 1.09 Å
H ×2; neighbours 1 C at 1.09 Å
H ×2; neighbours 1 C at 1.09 Å
H ×2; neighbours 1 C at 1.09 Å
H ×2; neighbours 1 C at 1.09 Å
H ×2; neighbours 1 C at 1.09 Å
H ×2; neighbours 1 C at 1.09 Å
H ×2; neighbours 1 C at 1.09 Å
H ×2; neighbours 1 C at 1.09 Å
C ×2; neighbours 3 H at 1.09 Å, 1 N at 1.49 Å
C ×2; neighbours 3 H at 1.09 Å, 1 N at 1.49 Å
C ×2; neighbours 3 H at 1.09 Å, 1 N at 1.49 Å
C ×2; neighbours 3 H at 1.09 Å, 1 N at 1.49 Å
C ×2; neighbours 3 H at 1.09 Å, 1 N at 1.49 Å
C ×2; neighbours 3 H at 1.09 Å, 1 N at 1.49 Å
C ×2; neighbours 3 H at 1.09 Å, 1 N at 1.49 Å
C ×2; neighbours 3 H at 1.09 Å, 1 N at 1.49 Å
C ×2; neighbours 3 H at 1.09 Å, 1 N at 1.49 Å
C ×2; neighbours 3 H at 1.09 Å, 1 N at 1.49 Å
C ×2; neighbours 3 H at 1.09 Å, 1 N at 1.49 Å
C ×2; neighbours 3 H at 1.09 Å, 1 N at 1.49 Å
Se ×2; neighbours 2 Sn at 2.57–2.60 Å
Se ×2; neighbours 1 Sn at 2.47 Å, 1 K at 3.35 Å
Se ×2; neighbours 1 Sn at 2.47 Å, 1 K at 3.31 Å
Se ×2; neighbours 2 Sn at 2.60 Å, 1 K at 3.64 Å
Se ×2; neighbours 1 Sn at 2.44 Å, 1 K at 3.30 Å
Se ×2; neighbours 1 Sn at 2.46 Å, 1 K at 3.31 Å
N ×2; neighbours 4 C at 1.49 Å
N ×2; neighbours 4 C at 1.49 Å
N ×2; neighbours 4 C at 1.49 Å
Volume 697.4 Å³ per formula unit, formation energy -13.20 eV per formula unit

### KH14Si2C4N
Space group Pnma (No. 62), 88 atoms in the conventional cell
Cell: a = 5.757 Å, b = 14.687 Å, c = 11.225 Å
K ×4; neighbours 2 H at 2.65 Å, 3 N at 2.80–2.99 Å, 2 C at 3.40 Å
Si ×8; neighbours 1 H at 1.51 Å, 1 N at 1.68 Å, 2 C at 1.87 Å
H ×8; neighbours 1 C at 1.09 Å
H ×8; neighbours 1 C at 1.09 Å
H ×8; neighbours 1 C at 1.09 Å
H ×8; neighbours 1 C at 1.09 Å
H ×8; neighbours 1 C at 1.09 Å
H ×8; neighbours 1 C at 1.09 Å
H ×8; neighbours 1 Si at 1.51 Å, 1 K at 2.65 Å
C ×8; neighbours 3 H at 1.09 Å, 1 Si at 1.88 Å, 1 K at 3.40 Å
C ×8; neighbours 3 H at 1.09 Å, 1 Si at 1.87 Å
N ×4; neighbours 2 Si at 1.68 Å, 3 K at 2.80–2.99 Å
Volume 237.3 Å³ per formula unit, formation energy -6.44 eV per formula unit

### K2NaH5C2O8
Space group Pnma (No. 62), 72 atoms in the conventional cell
Cell: a = 9.233 Å, b = 7.796 Å, c = 11.429 Å
K ×8; neighbours 9 O at 2.70–3.53 Å
Na ×4; neighbours 6 O at 2.27–2.59 Å
H ×4; neighbours 1 O at 1.04 Å
H ×8; neighbours 1 O at 0.98 Å
H ×8; neighbours 1 O at 0.98 Å
C ×4; neighbours 3 O at 1.25–1.35 Å
C ×4; neighbours 3 O at 1.29 Å
O ×4; neighbours 1 C at 1.25 Å, 1 Na at 2.34 Å, 2 K at 2.75 Å
O ×4; neighbours 1 C at 1.26 Å, 2 Na at 2.44–2.59 Å, 2 K at 2.70 Å
O ×4; neighbours 1 H at 1.04 Å, 1 C at 1.35 Å, 1 Na at 2.46 Å, 2 K at 2.88 Å
O ×4; neighbours 1 C at 1.29 Å, 4 K at 2.78–3.53 Å
O ×4; neighbours 1 C at 1.29 Å, 2 K at 2.89 Å
O ×4; neighbours 1 C at 1.29 Å, 2 K at 2.74 Å
O ×8; neighbours 2 H at 0.98 Å, 1 Na at 2.27 Å, 2 K at 3.00–3.09 Å
Volume 205.7 Å³ per formula unit, formation energy -28.95 eV per formula unit

### K3NdH6C6O15
Space group P-1 (No. 2), 62 atoms in the conventional cell
Cell: a = 8.424 Å, b = 9.300 Å, c = 9.680 Å, α = 97.92 °, β = 90.75 °, γ = 95.69 °
K ×2; neighbours 8 O at 2.70–2.95 Å
K ×2; neighbours 9 O at 2.73–3.41 Å
K ×2; neighbours 8 O at 2.67–3.17 Å
Nd ×2; neighbours 9 O at 2.44–2.54 Å
H ×2; neighbours 1 O at 0.97 Å
H ×2; neighbours 1 O at 0.98 Å
H ×2; neighbours 1 O at 0.97 Å
H ×2; neighbours 1 O at 0.97 Å
H ×2; neighbours 1 O at 0.97 Å
H ×2; neighbours 1 O at 0.98 Å
C ×2; neighbours 2 O at 1.25 Å, 1 C at 1.55 Å
C ×2; neighbours 2 O at 1.24–1.27 Å, 1 C at 1.55 Å
C ×2; neighbours 2 O at 1.24–1.27 Å, 1 C at 1.56 Å
C ×2; neighbours 2 O at 1.24–1.27 Å, 1 C at 1.55 Å
C ×2; neighbours 2 O at 1.25 Å, 1 C at 1.55 Å
C ×2; neighbours 2 O at 1.25 Å, 1 C at 1.56 Å
O ×2; neighbours 1 C at 1.27 Å, 1 Nd at 2.44 Å, 2 K at 2.79–2.82 Å
O ×2; neighbours 1 C at 1.25 Å, 2 K at 2.78–2.92 Å
O ×2; neighbours 1 C at 1.24 Å, 2 K at 2.73–2.75 Å
O ×2; neighbours 2 H at 0.97 Å, 2 K at 2.78–2.81 Å
O ×2; neighbours 1 C at 1.25 Å, 1 Nd at 2.48 Å, 1 K at 2.87 Å
O ×2; neighbours 1 C at 1.27 Å, 1 Nd at 2.46 Å, 2 K at 2.94 Å
O ×2; neighbours 1 C at 1.25 Å, 1 Nd at 2.46 Å, 1 K at 2.83 Å
O ×2; neighbours 2 H at 0.97 Å, 1 Nd at 2.54 Å, 2 K at 2.89–3.41 Å
O ×2; neighbours 1 C at 1.24 Å, 2 K at 2.70–3.06 Å
O ×2; neighbours 1 C at 1.26 Å, 1 Nd at 2.51 Å, 1 K at 2.77 Å
O ×2; neighbours 1 C at 1.27 Å, 1 Nd at 2.45 Å, 1 K at 2.79 Å
O ×2; neighbours 1 C at 1.24 Å, 3 K at 2.81–3.17 Å
O ×2; neighbours 2 H at 0.97 Å, 2 K at 2.67–2.77 Å
O ×2; neighbours 1 C at 1.25 Å, 1 Nd at 2.51 Å
O ×2; neighbours 1 C at 1.26 Å, 1 Nd at 2.46 Å, 2 K at 2.85–2.94 Å
Volume 373.6 Å³ per formula unit, formation energy -51.53 eV per formula unit

### KNiH9C2O10
Space group P1 (No. 1), 23 atoms in the conventional cell
Cell: a = 5.307 Å, b = 6.642 Å, c = 6.880 Å, α = 116.61 °, β = 90.42 °, γ = 107.50 °
K ×1; neighbours 12 O at 2.77–3.32 Å
Ni ×1; neighbours 6 O at 2.03–2.08 Å
H ×1; neighbours 1 O at 1.04 Å
H ×1; neighbours 1 O at 0.97 Å
H ×1; neighbours 1 O at 0.99 Å
H ×1; neighbours 1 O at 0.99 Å
H ×1; neighbours 1 O at 0.98 Å
H ×1; neighbours 1 O at 0.98 Å
H ×1; neighbours 1 O at 0.97 Å
H ×1; neighbours 1 O at 0.99 Å
H ×1; neighbours 1 O at 0.98 Å
C ×1; neighbours 3 O at 1.28–1.30 Å
C ×1; neighbours 3 O at 1.25–1.34 Å
O ×1; neighbours 2 H at 0.97 Å, 1 Ni at 2.04 Å, 2 K at 2.81–3.32 Å
O ×1; neighbours 2 H at 0.98 Å, 1 Ni at 2.03 Å, 2 K at 2.80–3.30 Å
O ×1; neighbours 2 H at 0.98–0.99 Å, 1 Ni at 2.07 Å, 1 K at 3.10 Å
O ×1; neighbours 2 H at 0.97 Å, 1 Ni at 2.08 Å, 1 K at 3.03 Å
O ×1; neighbours 1 C at 1.29 Å, 1 Ni at 2.03 Å, 1 K at 3.24 Å
O ×1; neighbours 1 C at 1.27 Å, 1 Ni at 2.05 Å, 1 K at 3.13 Å
O ×1; neighbours 1 C at 1.28 Å, 1 K at 2.91 Å
O ×1; neighbours 1 C at 1.25 Å, 1 K at 3.03 Å
O ×1; neighbours 1 C at 1.30 Å, 1 K at 2.77 Å
O ×1; neighbours 1 H at 1.04 Å, 1 C at 1.34 Å, 1 K at 2.89 Å
Volume 203.9 Å³ per formula unit, formation energy -31.15 eV per formula unit

### KHC2O4
Space group P2_1/c (No. 14), 32 atoms in the conventional cell
Cell: a = 4.263 Å, b = 12.717 Å, c = 7.474 Å, β = 100.32 °
K ×4; neighbours 8 O at 2.68–3.35 Å
H ×4; neighbours 1 O at 1.02 Å
C ×4; neighbours 2 O at 1.24 Å, 1 C at 1.55 Å
C ×4; neighbours 2 O at 1.22–1.31 Å, 1 C at 1.55 Å
O ×4; neighbours 1 C at 1.24 Å, 3 K at 2.75–2.78 Å
O ×4; neighbours 1 C at 1.25 Å, 1 K at 2.68 Å
O ×4; neighbours 1 C at 1.22 Å, 2 K at 2.77 Å
O ×4; neighbours 1 H at 1.02 Å, 1 C at 1.31 Å, 2 K at 2.91–3.35 Å
Volume 99.7 Å³ per formula unit, formation energy -11.74 eV per formula unit

### KH3CO6
Space group Pbca (No. 61), 88 atoms in the conventional cell
Cell: a = 8.494 Å, b = 12.876 Å, c = 8.884 Å
K ×8; neighbours 9 O at 2.73–3.09 Å
H ×8; neighbours 1 O at 0.99 Å
H ×8; neighbours 1 O at 0.98 Å
H ×8; neighbours 1 O at 0.98 Å
C ×8; neighbours 3 O at 1.24–1.38 Å
O ×8; neighbours 1 C at 1.38 Å, 1 O at 1.44 Å, 1 K at 3.06 Å
O ×8; neighbours 1 H at 0.99 Å, 1 O at 1.44 Å, 1 K at 3.09 Å
O ×8; neighbours 1 H at 0.98 Å, 1 O at 1.45 Å, 2 K at 2.75–2.79 Å
O ×8; neighbours 1 H at 0.98 Å, 1 O at 1.45 Å, 2 K at 2.73–2.76 Å
O ×8; neighbours 1 C at 1.24 Å, 2 K at 2.76–2.78 Å
O ×8; neighbours 1 C at 1.25 Å, 1 K at 2.81 Å
Volume 121.5 Å³ per formula unit, formation energy -11.87 eV per formula unit